Crystal structures (computed, ±5 kJ/mol per atom)

PrCu5
Space group P6/mmm (No. 191), 6 atoms in the conventional cell
Cell: a = 5.104 Å, c = 4.083 Å
Pr ×1 at 0.0000 0.0000 0.0000
Cu ×2 at 0.3333 0.6667 0.0000
Cu ×3 at 0.5000 0.0000 0.5000
Volume 92.1 Å³ per formula unit, formation energy -89 kJ/mol

Pr3Cu
Space group I4/mmm (No. 139), 8 atoms in the conventional cell
Cell: a = 4.623 Å, c = 9.923 Å
Pr ×4 at 0.5000 0.0000 0.7500
Pr ×2 at 0.5000 0.5000 0.0000
Cu ×2 at 0.0000 0.0000 0.0000
Volume 106.1 Å³ per formula unit, formation energy 45 kJ/mol

PrCu6
Space group P2_1/c (No. 14), 28 atoms in the conventional cell
Cell: a = 5.048 Å, b = 10.116 Å, c = 8.063 Å, β = 91.29 °
Pr ×4 at 0.2583 0.9358 0.7601
Cu ×4 at 0.2498 0.4842 0.9015
Cu ×4 at 0.0068 0.6895 0.9371
Cu ×4 at 0.7538 0.3572 0.3537
Cu ×4 at 0.7512 0.7549 0.1826
Cu ×4 at 0.7703 0.9035 0.9384
Cu ×4 at 0.4975 0.6927 0.9335
Volume 102.9 Å³ per formula unit, formation energy -92 kJ/mol

Pr2CuSb3
Space group Cm (No. 8), 12 atoms in the conventional cell
Cell: a = 9.960 Å, b = 4.192 Å, c = 9.134 Å, β = 122.91 °
Pr ×2 at 0.3566 0.5000 0.4591
Pr ×2 at 0.4694 0.0000 0.9214
Cu ×2 at 0.1967 0.0000 0.5524
Sb ×2 at 0.0332 0.0000 0.2239
Sb ×2 at 0.1702 0.5000 0.6991
Sb ×2 at 0.2741 0.0000 0.1441
Volume 160.1 Å³ per formula unit, formation energy -435 kJ/mol